Relaxed crystal structures (calculated, ±1.2 kcal/mol per atom)

Mg4Si3
Space group P1 (No. 1), 28 atoms in the conventional cell
Cell: a = 6.399 Å, b = 7.650 Å, c = 11.911 Å, α = 94.50 °, β = 97.80 °, γ = 109.34 °
Mg ×1 at 0.7623 0.9010 0.8954
Mg ×1 at 0.6715 0.4364 0.9112
Mg ×1 at 0.1577 0.9650 0.4167
Mg ×1 at 0.0003 0.4640 0.1544
Mg ×1 at 0.3060 0.9594 0.8527
Mg ×1 at 0.1064 0.3056 0.8933
Mg ×1 at 0.5707 0.7996 0.4110
Mg ×1 at 0.4728 0.3997 0.4413
Mg ×1 at 0.3797 0.8315 0.6309
Mg ×1 at 0.3598 0.2739 0.6742
Mg ×1 at 0.8080 0.8426 0.1659
Mg ×1 at 0.7556 0.2016 0.3005
Mg ×1 at 0.9584 0.4879 0.6743
Mg ×1 at 0.9230 0.9567 0.6536
Mg ×1 at 0.4874 0.4230 0.1621
Mg ×1 at 0.3461 0.8893 0.1964
Si ×1 at 0.6408 0.1369 0.5442
Si ×1 at 0.1365 0.5715 0.4547
Si ×1 at 0.1809 0.0781 0.0444
Si ×1 at 0.0611 0.7196 0.0014
Si ×1 at 0.3720 0.6034 0.8018
Si ×1 at 0.6896 0.1579 0.7605
Si ×1 at 0.8242 0.6057 0.3361
Si ×1 at 0.1452 0.1800 0.2395
Si ×1 at 0.6392 0.6265 0.6755
Si ×1 at 0.0240 0.2516 0.5040
Si ×1 at 0.4039 0.6488 0.0125
Si ×1 at 0.5981 0.1398 0.0556
Volume 135.1 Å³ per formula unit, formation energy 7 kcal/mol

---

Mg5Si6
Space group Pm (No. 6), 22 atoms in the conventional cell
Cell: a = 7.894 Å, b = 4.047 Å, c = 13.217 Å, β = 94.54 °
Mg ×1 at 0.0067 0.5000 0.0011
Mg ×1 at 0.4500 0.5000 0.5211
Mg ×1 at 0.2677 0.0000 0.6835
Mg ×1 at 0.7305 0.0000 0.3147
Mg ×1 at 0.6535 0.0000 0.0833
Mg ×1 at 0.3570 0.0000 0.9146
Mg ×1 at 0.8090 0.0000 0.5564
Mg ×1 at 0.1687 0.0000 0.4316
Mg ×1 at 0.2977 0.0000 0.1852
Mg ×1 at 0.7109 0.0000 0.8135
Si ×1 at 0.3865 0.5000 0.0542
Si ×1 at 0.6215 0.5000 0.9445
Si ×1 at 0.8920 0.5000 0.4266
Si ×1 at 0.1061 0.5000 0.5691
Si ×1 at 0.0443 0.0000 0.8357
Si ×1 at 0.9643 0.0000 0.1648
Si ×1 at 0.3251 0.5000 0.3341
Si ×1 at 0.6896 0.5000 0.6659
Si ×1 at 0.4693 0.5000 0.7765
Si ×1 at 0.5399 0.5000 0.2207
Si ×1 at 0.0347 0.5000 0.2675
Si ×1 at 0.9789 0.5000 0.7319
Volume 210.4 Å³ per formula unit, formation energy 17 kcal/mol

* * *

Relaxed crystal structures (±0.05 eV per atom)

### Mg3Si4
Space group Pm (No. 6), 14 atoms in the conventional cell
Cell: a = 8.342 Å, b = 3.799 Å, c = 8.789 Å, β = 114.82 °
Mg ×1 at 0.2741 0.5000 0.5002; neighbours 5 Si at 2.86–2.91 Å, 7 Mg at 3.21–3.45 Å
Mg ×1 at 0.0564 0.0000 0.1874; neighbours 6 Si at 2.77–3.12 Å, 6 Mg at 3.12–3.47 Å
Mg ×1 at 0.6445 0.0000 0.1716; neighbours 7 Si at 2.73–2.99 Å, 4 Mg at 3.18–3.38 Å
Mg ×1 at 0.3225 0.5000 0.1291; neighbours 5 Si at 2.79–2.90 Å, 5 Mg at 3.12–3.45 Å
Mg ×1 at 0.9649 0.0000 0.5381; neighbours 8 Si at 2.64–3.02 Å, 4 Mg at 3.21–3.47 Å
Mg ×1 at 0.6299 0.0000 0.7355; neighbours 8 Si at 2.77–3.00 Å, 2 Mg at 3.40 Å
Si ×1 at 0.8992 0.5000 0.3103; neighbours 1 Si at 2.49 Å, 7 Mg at 2.64–2.86 Å
Si ×1 at 0.6843 0.5000 0.4715; neighbours 3 Si at 2.50–2.52 Å, 2 Mg at 2.88 Å
Si ×1 at 0.3003 0.0000 0.7607; neighbours 3 Si at 2.41 Å, 4 Mg at 2.66–2.91 Å
Si ×1 at 0.4768 0.5000 0.9029; neighbours 3 Si at 2.38–2.41 Å, 5 Mg at 2.79–3.00 Å
Si ×1 at 0.7900 0.5000 0.9991; neighbours 3 Si at 2.38–2.51 Å, 6 Mg at 2.86–2.99 Å
Si ×1 at 0.0924 0.0000 0.8853; neighbours 3 Si at 2.41 Å, 4 Mg at 2.78–2.90 Å
Si ×1 at 0.4656 0.0000 0.3887; neighbours 2 Si at 2.52 Å, 7 Mg at 2.77–3.12 Å
Si ×1 at 0.8990 0.5000 0.7728; neighbours 4 Si at 2.42–2.51 Å, 4 Mg at 2.85–3.02 Å
Volume 126.4 Å³ per formula unit, formation energy 0.68 eV per formula unit

### Mg2Si3
Space group P1 (No. 1), 20 atoms in the conventional cell
Cell: a = 3.708 Å, b = 5.776 Å, c = 18.245 Å, α = 90.06 °, β = 92.88 °, γ = 90.66 °
Mg ×1 at 0.2312 0.2009 0.8059; neighbours 6 Si at 2.65–2.98 Å, 2 Mg at 3.07–3.18 Å
Mg ×1 at 0.5294 0.8735 0.2250; neighbours 7 Si at 2.70–2.95 Å, 3 Mg at 2.86–3.25 Å
Mg ×1 at 0.2565 0.8676 0.9367; neighbours 6 Si at 2.72–3.07 Å, 2 Mg at 3.03–3.07 Å
Mg ×1 at 0.5091 0.1180 0.0761; neighbours 5 Si at 2.67–3.04 Å, 2 Mg at 3.03–3.06 Å
Mg ×1 at 0.5600 0.4102 0.2795; neighbours 7 Si at 2.62–3.00 Å, 3 Mg at 2.86–3.39 Å
Mg ×1 at 0.2052 0.7379 0.7111; neighbours 5 Si at 2.84–2.95 Å, 3 Mg at 3.18–3.38 Å
Mg ×1 at 0.1399 0.3109 0.4375; neighbours 6 Si at 2.63–3.15 Å, 3 Mg at 3.30–3.39 Å
Mg ×1 at 0.6714 0.5342 0.5709; neighbours 7 Si at 2.92–3.10 Å, 4 Mg at 3.30–3.38 Å
Si ×1 at 0.2758 0.3701 0.9606; neighbours 3 Si at 2.37–2.46 Å, 4 Mg at 2.68–2.98 Å
Si ×1 at 0.3834 0.6358 0.0649; neighbours 3 Si at 2.36–2.46 Å, 3 Mg at 2.72–3.04 Å
Si ×1 at 0.7589 0.4638 0.8851; neighbours 3 Si at 2.37–2.39 Å, 3 Mg at 2.79–3.07 Å
Si ×1 at 0.9047 0.5764 0.1437; neighbours 3 Si at 2.36–2.40 Å, 2 Mg at 2.71–3.00 Å
Si ×1 at 0.0554 0.1001 0.3100; neighbours 2 Si at 2.31–2.40 Å, 5 Mg at 2.62–2.75 Å
Si ×1 at 0.6837 0.0281 0.6266; neighbours 3 Si at 2.36–2.39 Å, 4 Mg at 2.92–3.10 Å
Si ×1 at 0.1435 0.7733 0.4658; neighbours 3 Si at 2.37–2.42 Å, 4 Mg at 2.72–3.15 Å
Si ×1 at 0.6542 0.0095 0.4975; neighbours 3 Si at 2.36–2.38 Å, 3 Mg at 2.76–3.06 Å
Si ×1 at 0.0769 0.7081 0.3349; neighbours 2 Si at 2.31–2.42 Å, 5 Mg at 2.72–2.97 Å
Si ×1 at 0.1957 0.2629 0.6617; neighbours 2 Si at 2.38 Å, 4 Mg at 2.65–2.96 Å
Si ×1 at 0.7363 0.8319 0.8253; neighbours 1 Si at 2.39 Å, 6 Mg at 2.74–2.86 Å
Si ×1 at 0.0289 0.1866 0.1811; neighbours 2 Si at 2.40 Å, 6 Mg at 2.67–2.89 Å
Volume 97.6 Å³ per formula unit, formation energy 0.59 eV per formula unit

### Mg9Si5
Space group P1 (No. 1), 28 atoms in the conventional cell
Cell: a = 7.086 Å, b = 7.162 Å, c = 12.558 Å, α = 87.58 °, β = 89.11 °, γ = 60.46 °
Mg ×1 at 0.8686 0.5630 0.6477; neighbours 4 Si at 2.61–2.84 Å, 8 Mg at 2.97–3.43 Å
Mg ×1 at 0.3608 0.8489 0.6572; neighbours 4 Si at 2.68–2.77 Å, 8 Mg at 3.08–3.44 Å
Mg ×1 at 0.6186 0.0975 0.6573; neighbours 4 Si at 2.63–2.75 Å, 7 Mg at 2.99–3.34 Å
Mg ×1 at 0.5152 0.5320 0.4753; neighbours 4 Si at 2.67–2.82 Å, 7 Mg at 3.06–3.50 Å
Mg ×1 at 0.0258 0.8068 0.8135; neighbours 5 Si at 2.81–3.08 Å, 6 Mg at 3.18–3.30 Å
Mg ×1 at 0.0200 0.8189 0.5179; neighbours 5 Si at 2.67–3.05 Å, 7 Mg at 2.88–3.45 Å
Mg ×1 at 0.0286 0.7850 0.1238; neighbours 4 Si at 2.67–2.90 Å, 5 Mg at 3.08–3.45 Å
Mg ×1 at 0.8688 0.5545 0.9786; neighbours 4 Si at 2.70–2.74 Å, 8 Mg at 3.02–3.22 Å
Mg ×1 at 0.2257 0.1997 0.1120; neighbours 4 Si at 2.64–2.96 Å, 4 Mg at 3.01–3.06 Å
Mg ×1 at 0.7519 0.0551 0.3365; neighbours 4 Si at 2.65–2.86 Å, 7 Mg at 2.88–3.50 Å
Mg ×1 at 0.5948 0.4173 0.1322; neighbours 4 Si at 2.73–3.06 Å, 4 Mg at 3.07–3.35 Å
Mg ×1 at 0.3683 0.8074 0.9766; neighbours 4 Si at 2.70–2.80 Å, 8 Mg at 3.06–3.25 Å
Mg ×1 at 0.3476 0.9505 0.3263; neighbours 4 Si at 2.64–2.87 Å, 5 Mg at 2.99–3.35 Å
Mg ×1 at 0.6270 0.0604 0.9794; neighbours 4 Si at 2.66–2.82 Å, 8 Mg at 3.01–3.27 Å
Mg ×1 at 0.8707 0.5697 0.3343; neighbours 5 Si at 2.73–3.05 Å, 6 Mg at 3.15–3.45 Å
Mg ×1 at 0.2162 0.2274 0.8180; neighbours 5 Si at 2.85–2.99 Å, 6 Mg at 3.18–3.25 Å
Mg ×1 at 0.2762 0.2736 0.4878; neighbours 4 Si at 2.65–2.76 Å, 8 Mg at 2.99–3.50 Å
Mg ×1 at 0.6109 0.4270 0.8154; neighbours 5 Si at 2.87–3.04 Å, 6 Mg at 3.13–3.25 Å
Si ×1 at 0.9555 0.1411 0.9789; neighbours 9 Mg at 2.66–3.08 Å
Si ×1 at 0.1781 0.6951 0.3238; neighbours 1 Si at 2.36 Å, 6 Mg at 2.64–2.85 Å
Si ×1 at 0.9306 0.2239 0.4721; neighbours 1 Si at 2.52 Å, 5 Mg at 2.65–2.82 Å
Si ×1 at 0.9500 0.1657 0.6721; neighbours 1 Si at 2.52 Å, 7 Mg at 2.61–3.05 Å
Si ×1 at 0.6303 0.7849 0.1471; neighbours 8 Mg at 2.74–2.96 Å
Si ×1 at 0.2865 0.5040 0.6555; neighbours 9 Mg at 2.68–2.99 Å
Si ×1 at 0.2860 0.4784 0.9684; neighbours 9 Mg at 2.70–2.89 Å
Si ×1 at 0.6220 0.8222 0.8175; neighbours 9 Mg at 2.69–2.91 Å
Si ×1 at 0.6154 0.8566 0.4989; neighbours 9 Mg at 2.68–2.89 Å
Si ×1 at 0.3501 0.3334 0.2758; neighbours 1 Si at 2.36 Å, 6 Mg at 2.64–3.05 Å
Volume 277.0 Å³ per formula unit, formation energy -1.18 eV per formula unit

### MgSi2
Space group Cm (No. 8), 24 atoms in the conventional cell
Cell: a = 10.917 Å, b = 3.707 Å, c = 11.326 Å, β = 108.73 °
Mg ×2 at 0.8003 0.0000 0.2980; neighbours 9 Si at 2.64–3.02 Å, 2 Mg at 3.25 Å
Mg ×2 at 0.0158 0.5000 0.4937; neighbours 6 Si at 2.85–2.95 Å, 4 Mg at 3.25–3.30 Å
Mg ×2 at 0.2216 0.0000 0.7081; neighbours 5 Si at 2.73–2.83 Å, 3 Mg at 3.23–3.30 Å
Mg ×2 at 0.4501 0.0000 0.9728; neighbours 7 Si at 2.88–3.12 Å, 1 Mg at 3.23 Å
Si ×2 at 0.8373 0.0000 0.5405; neighbours 3 Si at 2.39 Å, 3 Mg at 2.64–2.86 Å
Si ×2 at 0.9479 0.5000 0.2260; neighbours 3 Si at 2.37–2.49 Å, 4 Mg at 2.75–2.88 Å
Si ×2 at 0.7185 0.5000 0.0871; neighbours 4 Si at 2.37–2.49 Å, 2 Mg at 2.93 Å
Si ×2 at 0.9283 0.0000 0.7632; neighbours 3 Si at 2.38 Å, 4 Mg at 2.83–2.96 Å
Si ×2 at 0.0847 0.0000 0.2288; neighbours 4 Si at 2.37–2.49 Å, 2 Mg at 2.90 Å
Si ×2 at 0.1982 0.0000 0.4557; neighbours 3 Si at 2.39–2.47 Å, 5 Mg at 2.79–3.02 Å
Si ×2 at 0.0661 0.5000 0.7654; neighbours 3 Si at 2.36–2.38 Å, 4 Mg at 2.73–3.00 Å
Si ×2 at 0.2313 0.5000 0.9607; neighbours 3 Si at 2.36 Å, 3 Mg at 2.99–3.12 Å
Volume 54.3 Å³ per formula unit, formation energy 0.39 eV per formula unit

### Mg2Si
Space group Imm2 (No. 44), 24 atoms in the conventional cell
Cell: a = 5.794 Å, b = 8.302 Å, c = 9.856 Å
Mg ×4 at 0.5000 0.6846 0.2865; neighbours 4 Si at 2.70–2.92 Å, 6 Mg at 2.92–3.37 Å
Mg ×8 at 0.2444 0.3065 0.0317; neighbours 4 Si at 2.72–3.13 Å, 7 Mg at 2.83–3.31 Å
Mg ×2 at 0.0000 0.5000 0.5715; neighbours 5 Si at 2.86–3.04 Å, 6 Mg at 2.97–3.37 Å
Mg ×2 at 0.0000 0.0000 0.2789; neighbours 5 Si at 2.63–3.01 Å, 4 Mg at 3.31 Å
Si ×4 at 0.0000 0.3568 0.2878; neighbours 1 Si at 2.38 Å, 8 Mg at 2.92–3.13 Å
Si ×2 at 0.5000 0.5000 0.5122; neighbours 9 Mg at 2.63–2.96 Å
Si ×2 at 0.5000 0.0000 0.3619; neighbours 9 Mg at 2.72–3.01 Å
Volume 59.3 Å³ per formula unit, formation energy 0.10 eV per formula unit

### MgSi2
Space group Pm (No. 6), 12 atoms in the conventional cell
Cell: a = 6.760 Å, b = 3.690 Å, c = 8.893 Å, β = 91.35 °
Mg ×1 at 0.9713 0.0000 0.9838; neighbours 7 Si at 2.82–3.05 Å
Mg ×1 at 0.4389 0.5000 0.5368; neighbours 8 Si at 2.65–3.09 Å, 2 Mg at 3.01 Å
Mg ×1 at 0.5246 0.5000 0.9969; neighbours 6 Si at 2.81–3.14 Å
Mg ×1 at 0.0884 0.0000 0.5146; neighbours 8 Si at 2.62–3.02 Å, 2 Mg at 3.01 Å
Si ×1 at 0.6746 0.0000 0.2170; neighbours 3 Si at 2.37–2.38 Å, 3 Mg at 2.86–2.92 Å
Si ×1 at 0.1279 0.5000 0.7630; neighbours 3 Si at 2.37–2.46 Å, 5 Mg at 2.89–2.94 Å
Si ×1 at 0.8224 0.5000 0.6082; neighbours 4 Si at 2.39–2.46 Å, 3 Mg at 2.65–2.72 Å
Si ×1 at 0.3401 0.0000 0.2953; neighbours 3 Si at 2.38 Å, 3 Mg at 2.62–2.90 Å
Si ×1 at 0.1457 0.5000 0.2061; neighbours 3 Si at 2.39–2.45 Å, 2 Mg at 2.93 Å
Si ×1 at 0.6905 0.0000 0.7437; neighbours 3 Si at 2.39 Å, 5 Mg at 2.82–3.14 Å
Si ×1 at 0.3445 0.0000 0.7980; neighbours 3 Si at 2.37–2.40 Å, 6 Mg at 2.81–3.05 Å
Si ×1 at 0.8311 0.5000 0.3363; neighbours 4 Si at 2.37–2.45 Å, 2 Mg at 2.97 Å
Volume 55.4 Å³ per formula unit, formation energy 0.44 eV per formula unit

### MgSi
Space group C2/m (No. 12), 24 atoms in the conventional cell
Cell: a = 10.556 Å, b = 4.190 Å, c = 10.393 Å, β = 105.63 °
Mg ×4 at 0.1743 0.0000 0.0873; neighbours 4 Si at 2.85–3.06 Å, 7 Mg at 3.28–3.44 Å
Mg ×4 at 0.3718 0.0000 0.6799; neighbours 7 Si at 2.64–2.95 Å, 5 Mg at 3.10–3.33 Å
Mg ×4 at 0.0961 0.0000 0.7591; neighbours 6 Si at 2.74–2.90 Å, 6 Mg at 3.10–3.29 Å
Si ×4 at 0.3134 0.0000 0.3859; neighbours 3 Si at 2.50–2.59 Å, 6 Mg at 2.82–3.06 Å
Si ×4 at 0.1133 0.0000 0.4850; neighbours 4 Si at 2.50–2.59 Å, 5 Mg at 2.74–2.93 Å
Si ×4 at 0.4476 0.0000 0.0880; neighbours 1 Si at 2.38 Å, 6 Mg at 2.64–2.88 Å
Volume 36.9 Å³ per formula unit, formation energy 0.17 eV per formula unit

### Mg4Si3
Space group P-1 (No. 2), 14 atoms in the conventional cell
Cell: a = 4.514 Å, b = 7.842 Å, c = 8.863 Å, α = 114.95 °, β = 99.91 °, γ = 97.24 °
Mg ×2 at 0.0375 0.7195 0.5677; neighbours 5 Si at 2.72–2.94 Å, 6 Mg at 3.06–3.40 Å
Mg ×2 at 0.3152 0.0365 0.1411; neighbours 5 Si at 2.71–2.90 Å, 6 Mg at 3.14–3.40 Å
Mg ×2 at 0.8684 0.4175 0.1200; neighbours 4 Si at 2.83–3.09 Å, 6 Mg at 3.20–3.51 Å
Mg ×2 at 0.5094 0.7392 0.3122; neighbours 5 Si at 2.53–2.96 Å, 6 Mg at 3.06–3.51 Å
Si ×2 at 0.2393 0.2054 0.9182; neighbours 1 Si at 2.45 Å, 6 Mg at 2.66–2.93 Å
Si ×2 at 0.4780 0.4221 0.3444; neighbours 1 Si at 2.46 Å, 7 Mg at 2.61–3.09 Å
Si ×2 at 0.9063 0.0712 0.6265; neighbours 2 Si at 2.40–2.45 Å, 6 Mg at 2.53–2.96 Å
Volume 136.6 Å³ per formula unit, formation energy 0.19 eV per formula unit